# Lowest-energy products of mixtures of solids, 0 K (calculated)

CaTe + SrTe: no products of lower energy found
ErF3 + CuF2: no products of lower energy found
HfS2 + ZrS2: no products of lower energy found
3 YbF3 + Er = ErF3 + 3 YbF2   -54 ± 6 kcal/mol
Li2Se + Tm2Se3: no products of lower energy found
CsCl + Th: no products of lower energy found


HfCl4 + SnCl4: no products of lower energy found
PbS2 + 2 Ca → Pb + 2 CaS   -8.93 ± 0.17 eV
3 ReO2 + 4 Y → 3 Re + 2 Y2O3   -26.00 ± 0.3 eV
RuF4 + 2 Pb → Ru + 2 PbF2   -5.70 ± 0.14 eV
CsF + Fe: no products of lower energy found
SbCl3 + AlCl3: no products of lower energy found
Sm2Se3 + Pd: no products of lower energy found
2 AgCl + Eu → 2 Ag + EuCl2   -5.91 ± 0.1 eV


YbBr3 + DyBr3: no products of lower energy found
ZrSe2 + Rh2Se3: no products of lower energy found
3 Tc2O7 + 14 Pm → 6 Tc + 7 Pm2O3   -9663 ± 80 kJ/mol
CeF3 + AsF5: no products of lower energy found


SnF4 + 2 Mg ⟶ Sn + 2 MgF2   -1009 ± 13 kJ/mol
Hg2F2 + Re: no products of lower energy found
PF5 + Ta ⟶ P + TaF5   -302 ± 13 kJ/mol
CrN + Eu ⟶ Cr + EuN   -120 ± 20 kJ/mol
Tl2S + Sm2S3 ⟶ 2 TlSmS2   -21 ± 18 kJ/mol
TiSe2 + Re: no products of lower energy found